# Lowest-energy products of mixtures of solids, 0 K (calculated)

3 PdSe + 2 Dy ⟶ 3 Pd + Dy2Se3   -8.53 ± 0.3 eV
PaCl5 + SrCl2: no products of lower energy found
CO2 + MoO2: no products of lower energy found
Al2Se3 + 4 Rh ⟶ 2 RhAl + Rh2Se3   -1.75 ± 0.3 eV